Li2MnP4O12 polymorphs (computed, ±3 kcal/mol)

a) Pnma, 217.5 Å³ per formula unit, energy above the lowest 0.0 kcal/mol; a = 9.370 Å, b = 9.260 Å, c = 10.026 Å
   Li: 4 O at 1.98–2.15 Å
   Mn: 6 O at 2.08–2.23 Å
   P: 4 O at 1.47–1.60 Å
   O: 1 to 2 P at 1.47–1.60 Å, 0 to 2 Li at 1.98–2.15 Å, 0 to 1 Mn at 2.08–2.23 Å
b) C2/c, 244.1 Å³ per formula unit, energy above the lowest 9.9 kcal/mol; a = 9.129 Å, b = 14.516 Å, c = 7.516 Å, β = 101.3 °
   Li: 3 O at 1.90–2.00 Å
   Mn: 6 O at 2.11–2.20 Å
   P: 4 O at 1.48–1.59 Å
   O: 1 to 2 P at 1.48–1.59 Å, 0 to 1 Mn at 2.11–2.20 Å, 0 to 2 Li at 1.90–2.00 Å
c) P1, 226.0 Å³ per formula unit, energy above the lowest 15.6 kcal/mol; a = 5.189 Å, b = 6.994 Å, c = 7.043 Å, α = 108.5 °, β = 91.4 °, γ = 109.5 °
   Li: 4 to 5 O at 1.92–2.29 Å
   Mn: 5 O at 2.06–2.25 Å
   P: 4 O at 1.47–1.61 Å
   O: 1 to 2 P at 1.47–1.61 Å, 0 to 2 Li at 1.92–2.29 Å, 0 to 1 Mn at 2.06–2.25 Å

MnP polymorphs (±7 meV/atom)

1) P6_3/mmc, 27.1 Å³ per formula unit, relative energy 125 meV/atom
   Mn: 6 P at 2.38 Å, 8 Mn at 2.74–3.38 Å
   P: 6 Mn at 2.38 Å

2) F-43m, 41.6 Å³ per formula unit, relative energy 555 meV/atom
   Mn: 4 P at 2.38 Å
   P: 4 Mn at 2.38 Å

3) Pnma, 24.2 Å³ per formula unit, relative energy 0 meV/atom
   Mn: 6 P at 2.27–2.39 Å, 6 Mn at 2.69–3.18 Å
   P: 6 Mn at 2.27–2.39 Å

Li2MnP3O10 polymorphs

a) P2_1/c, 195.3 Å³ per formula unit, energy above the lowest 0 meV/atom; a = 10.361 Å, b = 7.308 Å, c = 10.342 Å, β = 94.1 °
   Li: 4 to 5 O at 1.93–2.43 Å
   Mn: 6 O at 1.85–2.32 Å
   P: 4 O at 1.48–1.64 Å
   O: 1 to 2 P at 1.48–1.64 Å, 0 to 1 Mn at 1.85–2.32 Å, 0 to 3 Li at 1.93–2.43 Å

b) P2_1/m, 174.4 Å³ per formula unit, energy above the lowest 41 meV/atom; a = 4.542 Å, b = 8.438 Å, c = 9.224 Å, β = 99.4 °
   Li: 4 O at 1.86–2.15 Å
   Mn: 4 O at 1.87 Å
   P: 4 O at 1.47–1.74 Å
   O: 1 to 2 P at 1.47–1.74 Å, 0 to 1 Mn at 1.87 Å, 0 to 2 Li at 1.86–2.15 Å

MnP2O7 polymorphs

a) P2_1/c, 114.7 Å³ per formula unit, relative energy 8 meV/atom
   Mn: 6 O at 1.84–1.90 Å
   P: 4 O at 1.51–1.59 Å
   O: 1 to 2 P at 1.51–1.59 Å, 0 to 1 Mn at 1.84–1.90 Å
b) Pa-3, 120.5 Å³ per formula unit, relative energy 78 meV/atom
   Mn: 6 O at 1.85 Å
   P: 4 O at 1.50–1.58 Å
   O: 1 to 2 P at 1.50–1.58 Å, 0 to 1 Mn at 1.85 Å
c) C2, 103.9 Å³ per formula unit, relative energy 32 meV/atom
   Mn: 6 O at 1.86–1.88 Å
   P: 4 O at 1.50–1.59 Å
   O: 1 to 2 P at 1.50–1.59 Å, 0 to 1 Mn at 1.86–1.88 Å
d) P-1, 114.1 Å³ per formula unit, relative energy 109 meV/atom
   Mn: 6 O at 1.80–2.08 Å
   P: 4 O at 1.45–1.62 Å
   O: 1 to 2 P at 1.45–1.62 Å, 0 to 2 Mn at 1.80–2.08 Å
e) P2_1, 116.8 Å³ per formula unit, relative energy 10 meV/atom
   Mn: 6 O at 1.86–1.88 Å
   P: 4 O at 1.50–1.59 Å
   O: 1 to 2 P at 1.50–1.59 Å, 0 to 1 Mn at 1.86–1.88 Å
f) Pna2_1, 110.9 Å³ per formula unit, relative energy 38 meV/atom
   Mn: 6 O at 1.82–1.93 Å
   P: 4 O at 1.49–1.58 Å
   O: 1 to 2 P at 1.49–1.58 Å, 0 to 1 Mn at 1.82–1.93 Å
g) P2_1/c, 113.2 Å³ per formula unit, relative energy 0 meV/atom
   Mn: 6 O at 1.85–1.89 Å
   P: 4 O at 1.51–1.59 Å
   O: 1 to 2 P at 1.51–1.59 Å, 0 to 1 Mn at 1.85–1.89 Å
h) P2_1/c, 126.8 Å³ per formula unit, relative energy 188 meV/atom
   Mn: 5 O at 1.85–2.05 Å
   P: 4 O at 1.49–1.61 Å
   O: 1 to 2 P at 1.49–1.61 Å, 0 to 1 Mn at 1.85–2.05 Å